Relaxed crystal structures (computed, ±1.2 kcal/mol per atom)

### Li10Co3Ni2Ti3O16
Space group P1 (No. 1), 34 atoms in the conventional cell
Cell: a = 5.855 Å, b = 5.947 Å, c = 9.732 Å, α = 89.67 °, β = 89.98 °, γ = 60.52 °
Li ×1 at 0.3313 0.3223 0.2198
Li ×1 at 0.6031 0.2195 0.4552
Li ×1 at 0.1925 0.6008 0.4452
Li ×1 at 0.1655 0.2176 0.4546
Li ×1 at 0.6669 0.6521 0.7196
Li ×1 at 0.3750 0.8028 0.9256
Li ×1 at 0.8079 0.8026 0.9261
Li ×1 at 0.7924 0.4012 0.9401
Li ×1 at 0.0066 0.9729 0.5187
Li ×1 at 0.9928 0.0001 0.0116
Ti ×1 at 0.1795 0.6270 0.7132
Ti ×1 at 0.8246 0.8234 0.2168
Ti ×1 at 0.3323 0.8194 0.2147
Co ×1 at 0.6714 0.1455 0.7134
Co ×1 at 0.1691 0.1456 0.7132
Co ×1 at 0.8311 0.3255 0.2155
Ni ×1 at 0.3439 0.2982 0.9643
Ni ×1 at 0.6711 0.6444 0.4762
O ×1 at 0.1552 0.6785 0.1045
O ×1 at 0.4880 0.4812 0.8376
O ×1 at 0.6763 0.1350 0.1004
O ×1 at 0.3274 0.3313 0.5908
O ×1 at 0.0168 0.4812 0.8377
O ×1 at 0.4952 0.9957 0.8348
O ×1 at 0.8625 0.7892 0.5957
O ×1 at 0.1757 0.1347 0.1002
O ×1 at 0.5086 0.9712 0.3301
O ×1 at 0.6541 0.6797 0.0998
O ×1 at 0.3344 0.7894 0.5957
O ×1 at 0.9833 0.5109 0.3292
O ×1 at 0.4929 0.5113 0.3293
O ×1 at 0.8438 0.2984 0.5790
O ×1 at 0.0112 0.9647 0.3273
O ×1 at 0.0189 0.9481 0.8292
Volume 295.0 Å³ per formula unit, formation energy -1711 kcal/mol

### KPm
Space group P-6m2 (No. 187), 2 atoms in the conventional cell
Cell: a = 3.704 Å, c = 7.210 Å
K ×1 at 0.3333 0.6667 0.5000
Pm ×1 at 0.0000 0.0000 0.0000
Volume 85.6 Å³ per formula unit, formation energy 23 kcal/mol
Same arrangement of atoms: LiU

### Na3Zn3InS6O24
Space group P1 (No. 1), 111 atoms in the conventional cell
Cell: a = 8.635 Å, b = 8.636 Å, c = 21.876 Å, α = 90.10 °, β = 90.04 °, γ = 119.98 °
Na: neighbours 6 to 8 O at 2.30–2.96 Å
Zn: neighbours 6 O at 1.96–2.31 Å
In: neighbours 6 O at 2.07–2.15 Å
S: neighbours 4 O at 1.44–1.49 Å
O: neighbours 1 S at 1.44–1.49 Å, 0 to 1 Zn at 1.96–2.31 Å, 0 to 3 Na at 2.30–2.96 Å, 0 to 1 In at 2.07–2.15 Å
Volume 471.0 Å³ per formula unit, formation energy -1546 kcal/mol

### Ru6H2C18SO20
Space group P-1 (No. 2), 94 atoms in the conventional cell
Cell: a = 9.473 Å, b = 12.215 Å, c = 14.018 Å, α = 71.55 °, β = 74.88 °, γ = 69.49 °
H ×2 at 0.1052 0.8875 0.0746
H ×2 at 0.9394 0.0841 0.0715
Ru ×2 at 0.8488 0.8690 0.2052
Ru ×2 at 0.6663 0.1143 0.1662
Ru ×2 at 0.0983 0.9486 0.2472
Ru ×2 at 0.0596 0.7161 0.3352
Ru ×2 at 0.5989 0.3290 0.2234
Ru ×2 at 0.9056 0.1921 0.2054
C ×2 at 0.7054 0.9769 0.0946
C ×2 at 0.6990 0.8053 0.2978
C ×2 at 0.8947 0.7462 0.1374
C ×2 at 0.5396 0.2140 0.0686
C ×2 at 0.4984 0.0781 0.2606
C ×2 at 0.1442 0.1154 0.1755
C ×2 at 0.1341 0.9491 0.3719
C ×2 at 0.3101 0.8792 0.2085
C ×2 at 0.9946 0.5747 0.3639
C ×2 at 0.2242 0.6498 0.4146
C ×2 at 0.1954 0.6891 0.2108
C ×2 at 0.9027 0.7695 0.4487
C ×2 at 0.6528 0.4078 0.0799
C ×2 at 0.3811 0.3774 0.2250
C ×2 at 0.5757 0.2304 0.3645
C ×2 at 0.6101 0.4626 0.2643
C ×2 at 0.9143 0.2242 0.3249
C ×2 at 0.9518 0.3382 0.1360
S ×2 at 0.8223 0.0103 0.3038
O ×2 at 0.0327 0.9386 0.1166
O ×2 at 0.8629 0.1618 0.0763
O ×2 at 0.6682 0.9646 0.0270
O ×2 at 0.6106 0.7634 0.3563
O ×2 at 0.9176 0.6735 0.0957
O ×2 at 0.4643 0.2725 0.0087
O ×2 at 0.4001 0.0539 0.3222
O ×2 at 0.2501 0.1510 0.1431
O ×2 at 0.1562 0.9501 0.4480
O ×2 at 0.4388 0.8400 0.1849
O ×2 at 0.9553 0.4912 0.3803
O ×2 at 0.3232 0.6093 0.4590
O ×2 at 0.2779 0.6725 0.1378
O ×2 at 0.8110 0.7905 0.5165
O ×2 at 0.6833 0.4597 0.9983
O ×2 at 0.2525 0.4019 0.2281
O ×2 at 0.5564 0.1784 0.4473
O ×2 at 0.6185 0.5417 0.2867
O ×2 at 0.9186 0.2486 0.3963
O ×2 at 0.9869 0.4245 0.0992
Volume 710.2 Å³ per formula unit, formation energy -830 kcal/mol